Crystal structures (calculated, machine-learned potential, ±5 kJ/mol per atom)

LiFeF3
Space group P-1 (No. 2), 20 atoms in the conventional cell
Cell: a = 5.441 Å, b = 6.479 Å, c = 6.563 Å, α = 85.08 °, β = 82.90 °, γ = 83.53 °
Li ×2 at 0.8040 0.7166 0.3967; neighbours 4 F at 1.84–1.91 Å
Li ×2 at 0.6940 0.1093 0.7758; neighbours 4 F at 1.84–1.91 Å
Fe ×2 at 0.7497 0.5978 0.9049; neighbours 6 F at 1.97–2.14 Å
Fe ×2 at 0.2491 0.7896 0.7115; neighbours 6 F at 1.97–2.23 Å
F ×2 at 0.3725 0.6922 0.0204; neighbours 1 Li at 1.91 Å, 3 Fe at 2.06–2.23 Å
F ×2 at 0.8878 0.8687 0.8514; neighbours 1 Li at 1.85 Å, 2 Fe at 1.97–2.09 Å
F ×2 at 0.1229 0.4828 0.8053; neighbours 1 Li at 1.91 Å, 3 Fe at 2.11–2.19 Å
F ×2 at 0.6044 0.6486 0.6348; neighbours 1 Li at 1.84 Å, 2 Fe at 2.02–2.07 Å
F ×2 at 0.6200 0.9410 0.2749; neighbours 2 Li at 1.85 Å, 1 Fe at 1.97 Å
F ×2 at 0.8841 0.2258 0.5539; neighbours 2 Li at 1.84 Å, 1 Fe at 1.98 Å
Volume 56.9 Å³ per formula unit, formation energy -1311 kJ/mol

GaNb3P6O24
Space group P3 (No. 143), 102 atoms in the conventional cell
Cell: a = 8.590 Å, c = 21.942 Å
Nb ×1 at 0.0000 0.0000 0.8557; neighbours 6 O at 1.94–1.96 Å
Nb ×1 at 0.0000 0.0000 0.6374; neighbours 6 O at 1.90–2.00 Å
Nb ×1 at 0.0000 0.0000 0.1500; neighbours 6 O at 1.90–2.01 Å
Nb ×1 at 0.6667 0.3333 0.9768; neighbours 6 O at 1.94–1.97 Å
Nb ×1 at 0.6667 0.3333 0.4692; neighbours 6 O at 1.90–2.01 Å
Nb ×1 at 0.3333 0.6667 0.0273; neighbours 6 O at 1.89–2.01 Å
Nb ×1 at 0.3333 0.6667 0.5232; neighbours 6 O at 1.93–1.95 Å
Nb ×1 at 0.3333 0.6667 0.3047; neighbours 6 O at 1.91–2.00 Å
Nb ×1 at 0.3333 0.6667 0.8020; neighbours 6 O at 1.90–2.00 Å
Ga ×1 at 0.0000 0.0000 0.3594; neighbours 6 O at 1.94 Å
Ga ×1 at 0.6667 0.3333 0.6883; neighbours 6 O at 1.94 Å
Ga ×1 at 0.6667 0.3333 0.1938; neighbours 6 O at 1.89–1.98 Å
P ×3 at 0.2922 0.0152 0.2551; neighbours 4 O at 1.48–1.57 Å
P ×3 at 0.2911 0.2798 0.7467; neighbours 4 O at 1.48–1.56 Å
P ×3 at 0.9453 0.3390 0.5839; neighbours 4 O at 1.49–1.56 Å
P ×3 at 0.9427 0.6112 0.0872; neighbours 4 O at 1.48–1.56 Å
P ×3 at 0.6142 0.6659 0.9151; neighbours 4 O at 1.51–1.53 Å
P ×3 at 0.6268 0.9484 0.4150; neighbours 4 O at 1.48–1.56 Å
O ×3 at 0.2011 0.0288 0.3109; neighbours 1 P at 1.49 Å, 1 Ga at 1.94 Å
O ×3 at 0.1929 0.1745 0.8050; neighbours 1 P at 1.55 Å, 1 Nb at 1.94 Å
O ×3 at 0.7995 0.9610 0.6935; neighbours 1 P at 1.52 Å, 1 Nb at 2.00 Å
O ×3 at 0.8022 0.8359 0.1983; neighbours 1 P at 1.57 Å, 1 Nb at 1.90 Å
O ×3 at 0.8731 0.3829 0.6389; neighbours 1 P at 1.49 Å, 1 Ga at 1.94 Å
O ×3 at 0.8716 0.4859 0.1394; neighbours 1 P at 1.48 Å, 1 Ga at 1.98 Å
O ×3 at 0.4685 0.2995 0.0279; neighbours 1 P at 1.56 Å, 1 Nb at 1.94 Å
O ×3 at 0.4728 0.1627 0.5259; neighbours 1 P at 1.52 Å, 1 Nb at 2.01 Å
O ×3 at 0.5313 0.7005 0.9707; neighbours 1 P at 1.51 Å, 1 Nb at 2.01 Å
O ×3 at 0.5245 0.8425 0.4724; neighbours 1 P at 1.55 Å, 1 Nb at 1.93 Å
O ×3 at 0.1397 0.6478 0.3598; neighbours 1 P at 1.52 Å, 1 Nb at 2.00 Å
O ×3 at 0.1387 0.4950 0.8580; neighbours 1 P at 1.52 Å, 1 Nb at 2.00 Å
O ×3 at 0.0351 0.8414 0.4132; neighbours 1 P at 1.48 Å, 1 Ga at 1.94 Å
O ×3 at 0.0208 0.1954 0.9073; neighbours 1 P at 1.53 Å, 1 Nb at 1.96 Å
O ×3 at 0.9547 0.1635 0.5929; neighbours 1 P at 1.56 Å, 1 Nb at 1.90 Å
O ×3 at 0.9622 0.7953 0.0955; neighbours 1 P at 1.52 Å, 1 Nb at 2.01 Å
O ×3 at 0.7166 0.1810 0.7408; neighbours 1 P at 1.48 Å, 1 Ga at 1.95 Å
O ×3 at 0.7165 0.5349 0.2425; neighbours 1 P at 1.48 Å, 1 Ga at 1.89 Å
O ×3 at 0.6266 0.4962 0.9245; neighbours 1 P at 1.53 Å, 1 Nb at 1.97 Å
O ×3 at 0.6414 0.1356 0.4225; neighbours 1 P at 1.56 Å, 1 Nb at 1.90 Å
O ×3 at 0.3591 0.4924 0.0718; neighbours 1 P at 1.56 Å, 1 Nb at 1.89 Å
O ×3 at 0.3485 0.8600 0.5740; neighbours 1 P at 1.53 Å, 1 Nb at 1.95 Å
O ×3 at 0.3191 0.8484 0.2591; neighbours 1 P at 1.56 Å, 1 Nb at 1.91 Å
O ×3 at 0.3180 0.4717 0.7562; neighbours 1 P at 1.56 Å, 1 Nb at 1.90 Å
Volume 467.3 Å³ per formula unit, formation energy -8567 kJ/mol

Lu2O3
Space group P-3m1 (No. 164), 5 atoms in the conventional cell
Cell: a = 3.564 Å, c = 5.721 Å
Lu ×2 at 0.6667 0.3333 0.7509; neighbours 7 O at 2.14–2.50 Å
O ×2 at 0.6667 0.3333 0.3533; neighbours 4 Lu at 2.14–2.27 Å
O ×1 at 0.0000 0.0000 0.0000; neighbours 6 Lu at 2.50 Å
Volume 62.9 Å³ per formula unit, formation energy -1880 kJ/mol

RbAl6H20N5F24
Space group P1 (No. 1), 56 atoms in the conventional cell
Cell: a = 5.084 Å, b = 5.113 Å, c = 21.862 Å, α = 84.62 °, β = 88.57 °, γ = 89.67 °
Rb ×1 at 0.3177 0.9850 0.1321; neighbours 10 F at 2.74–3.21 Å, 1 N at 3.31 Å
Al ×1 at 0.8046 0.4915 0.6615; neighbours 6 F at 1.72–2.00 Å
Al ×1 at 0.4069 0.4725 0.3281; neighbours 5 F at 1.65–1.81 Å
Al ×1 at 0.3039 0.9841 0.6700; neighbours 6 F at 1.74–1.86 Å
Al ×1 at 0.8025 0.9811 0.0078; neighbours 6 F at 1.73–1.87 Å
Al ×1 at 0.9083 0.9771 0.3120; neighbours 1 H at 1.56 Å, 5 F at 1.80–1.96 Å
Al ×1 at 0.3024 0.4828 0.0042; neighbours 6 F at 1.72–1.84 Å
H ×1 at 0.4347 0.5297 0.7865; neighbours 1 N at 1.03 Å
H ×1 at 0.3092 0.7895 0.8910; neighbours 1 N at 1.03 Å
H ×1 at 0.9773 0.0168 0.5359; neighbours 1 N at 1.03 Å
H ×1 at 0.2908 0.9999 0.8274; neighbours 1 N at 1.03 Å
H ×1 at 0.7734 0.8713 0.8008
H ×1 at 0.7793 0.8120 0.8331
H ×1 at 0.1055 0.0462 0.8909; neighbours 1 N at 1.03 Å
H ×1 at 0.9692 0.4304 0.7706; neighbours 1 F at 0.99 Å
H ×1 at 0.4318 0.0900 0.8913; neighbours 1 N at 1.02 Å
H ×1 at 0.8850 0.9123 0.3831; neighbours 1 Al at 1.56 Å
H ×1 at 0.5277 0.0097 0.4669; neighbours 1 F at 0.94 Å
H ×1 at 0.3392 0.2813 0.5458; neighbours 1 N at 1.03 Å
H ×1 at 0.1544 0.5516 0.5437; neighbours 1 N at 1.02 Å
H ×1 at 0.3421 0.4941 0.4819; neighbours 1 N at 1.03 Å
H ×1 at 0.4811 0.5732 0.5460; neighbours 1 N at 1.02 Å
H ×1 at 0.3683 0.4747 0.1400; neighbours 1 F at 0.99 Å
H ×1 at 0.0831 0.5793 0.2131; neighbours 1 N at 1.01 Å
H ×1 at 0.8829 0.3369 0.2026; neighbours 1 N at 1.03 Å
H ×1 at 0.8836 0.6156 0.1525; neighbours 1 N at 1.02 Å
H ×1 at 0.7705 0.6210 0.2246; neighbours 1 N at 1.02 Å
N ×1 at 0.2385 0.4862 0.7927; neighbours 1 H at 1.03 Å
N ×1 at 0.8174 0.0639 0.5088; neighbours 1 H at 1.03 Å
N ×1 at 0.2843 0.9832 0.8748; neighbours 4 H at 1.02 Å
N ×1 at 0.3285 0.4753 0.5290; neighbours 4 H at 1.02 Å
N ×1 at 0.9047 0.5381 0.1970; neighbours 4 H at 1.01–1.03 Å, 1 Rb at 3.31 Å
F ×1 at 0.3465 0.4733 0.9263; neighbours 1 Al at 1.72 Å
F ×1 at 0.7972 0.3981 0.7524; neighbours 1 H at 0.99 Å, 1 Al at 2.00 Å
F ×1 at 0.0304 0.7434 0.6795; neighbours 2 Al at 1.81–1.86 Å
F ×1 at 0.5374 0.7065 0.6780; neighbours 2 Al at 1.79–1.84 Å
F ×1 at 0.3010 0.9714 0.5909; neighbours 1 Al at 1.74 Å
F ×1 at 0.4152 0.4771 0.4032; neighbours 1 Al at 1.65 Å
F ×1 at 0.7866 0.0661 0.9295; neighbours 1 Al at 1.73 Å
F ×1 at 0.6375 0.7211 0.2967; neighbours 2 Al at 1.81–1.96 Å
F ×1 at 0.3034 0.9977 0.7494; neighbours 1 Al at 1.75 Å
F ×1 at 0.1647 0.7072 0.3000; neighbours 2 Al at 1.79–1.92 Å
F ×1 at 0.0719 0.2619 0.6624; neighbours 2 Al at 1.79–1.84 Å
F ×1 at 0.9249 0.0261 0.2296; neighbours 1 Al at 1.80 Å, 1 Rb at 2.90 Å
F ×1 at 0.5763 0.2249 0.6608; neighbours 2 Al at 1.80–1.85 Å
F ×1 at 0.8177 0.8961 0.0886; neighbours 1 Al at 1.78 Å, 2 Rb at 2.74–2.79 Å
F ×1 at 0.8172 0.5685 0.5835; neighbours 1 Al at 1.72 Å
F ×1 at 0.0831 0.2007 0.0134; neighbours 2 Al at 1.82 Å, 1 Rb at 3.00 Å
F ×1 at 0.3560 0.9667 0.4567; neighbours 1 H at 0.94 Å
F ×1 at 0.5723 0.2523 0.0244; neighbours 2 Al at 1.84–1.87 Å, 1 Rb at 2.89 Å
F ×1 at 0.6526 0.2461 0.3065; neighbours 2 Al at 1.78–1.88 Å
F ×1 at 0.1736 0.2319 0.3106; neighbours 2 Al at 1.79–1.88 Å
F ×1 at 0.4282 0.4552 0.1831; neighbours 1 H at 0.99 Å, 2 Rb at 2.81–2.89 Å
F ×1 at 0.2496 0.4982 0.0872; neighbours 1 Al at 1.84 Å, 2 Rb at 2.74–2.79 Å
F ×1 at 0.0279 0.7102 0.9948; neighbours 2 Al at 1.81–1.83 Å
F ×1 at 0.5197 0.7621 0.0069; neighbours 2 Al at 1.82 Å, 1 Rb at 3.21 Å
Volume 565.5 Å³ per formula unit, formation energy -10940 kJ/mol

LiMgAg2
Space group P4/mmm (No. 123), 4 atoms in the conventional cell
Cell: a = 4.548 Å, c = 3.245 Å
Li ×1 at 0.5000 0.5000 0.5000; neighbours 8 Ag at 2.79 Å, 4 Mg at 3.22 Å
Mg ×1 at 0.0000 0.0000 0.5000; neighbours 8 Ag at 2.79 Å, 4 Li at 3.22 Å, 2 Mg at 3.25 Å
Ag ×2 at 0.0000 0.5000 0.0000; neighbours 4 Li at 2.79 Å, 4 Mg at 2.79 Å, 6 Ag at 3.22–3.25 Å
Volume 67.1 Å³ per formula unit, formation energy -66 kJ/mol

BaMgSb2O6
Space group P1 (No. 1), 10 atoms in the conventional cell
Cell: a = 5.238 Å, b = 5.619 Å, c = 6.616 Å, α = 74.44 °, β = 70.89 °, γ = 64.90 °
Ba ×1 at 0.1967 0.8846 0.9486; neighbours 7 O at 2.61–3.43 Å
Mg ×1 at 0.3900 0.0557 0.3274; neighbours 5 O at 2.01–2.14 Å
Sb ×1 at 0.8007 0.4933 0.3310; neighbours 6 O at 1.92–2.06 Å
Sb ×1 at 0.1693 0.5173 0.6035; neighbours 4 O at 1.94–2.13 Å
O ×1 at 0.1213 0.2796 0.1323; neighbours 1 Sb at 1.92 Å, 1 Mg at 2.01 Å, 2 Ba at 2.64–3.43 Å
O ×1 at 0.0098 0.2497 0.5615; neighbours 2 Sb at 2.03–2.12 Å, 1 Mg at 2.14 Å, 1 Ba at 2.97 Å
O ×1 at 0.5314 0.2975 0.4054; neighbours 2 Sb at 2.00–2.02 Å, 1 Mg at 2.04 Å
O ×1 at 0.0083 0.7195 0.3564; neighbours 2 Sb at 1.94–2.06 Å, 1 Ba at 2.61 Å
O ×1 at 0.4628 0.7137 0.5442; neighbours 2 Sb at 2.02–2.13 Å, 1 Mg at 2.04 Å, 1 Ba at 2.80 Å
O ×1 at 0.6473 0.7892 0.1148; neighbours 1 Sb at 1.95 Å, 1 Mg at 2.05 Å, 2 Ba at 2.72–2.95 Å
Volume 164.7 Å³ per formula unit, formation energy -2113 kJ/mol